Crystal structure (computed, ±0.03 eV/atom)

MgAl2O4
Space group R3m (No. 160), 168 atoms in the conventional cell
Cell: a = 5.694 Å, c = 55.815 Å
Mg ×3 at 0.3333 0.6667 0.5115; neighbours 4 O at 1.90–1.98 Å
Mg ×3 at 0.0000 0.0000 0.5009; neighbours 6 O at 1.99–2.08 Å
Mg ×3 at 0.0000 0.0000 0.5942; neighbours 4 O at 1.91–1.93 Å
Mg ×3 at 0.0000 0.0000 0.3436; neighbours 4 O at 1.92 Å
Mg ×3 at 0.3333 0.6667 0.5720; neighbours 4 O at 1.94–1.96 Å
Mg ×3 at 0.6667 0.3333 0.4270; neighbours 4 O at 1.93 Å
Mg ×3 at 0.0000 0.0000 0.6561; neighbours 4 O at 1.93 Å
Mg ×3 at 0.0000 0.0000 0.4065; neighbours 4 O at 1.93–1.97 Å
Al ×9 at 0.8360 0.1640 0.5420; neighbours 6 O at 1.87–2.03 Å
Al ×3 at 0.6667 0.3333 0.5832; neighbours 6 O at 1.89–1.92 Å
Al ×9 at 0.5000 0.5000 0.6248; neighbours 6 O at 1.90 Å
Al ×3 at 0.3333 0.6667 0.6664; neighbours 6 O at 1.90–1.92 Å
Al ×9 at 0.5003 0.4997 0.3748; neighbours 6 O at 1.90 Å
Al ×3 at 0.3333 0.6667 0.4162; neighbours 6 O at 1.90 Å
Al ×9 at 0.1689 0.8311 0.4582; neighbours 6 O at 1.90–1.95 Å
Al ×3 at 0.6667 0.3333 0.4891; neighbours 4 O at 1.80 Å
O ×9 at 0.1539 0.8461 0.5239; neighbours 2 Al at 1.87 Å, 2 Mg at 1.90–1.99 Å
O ×3 at 0.0000 0.0000 0.5600; neighbours 3 Al at 1.90 Å, 1 Mg at 1.91 Å
O ×9 at 0.9589 0.4795 0.5612; neighbours 3 Al at 1.89 Å, 1 Mg at 1.94 Å
O ×9 at 0.8152 0.1848 0.6054; neighbours 3 Al at 1.90–1.92 Å, 1 Mg at 1.93 Å
O ×3 at 0.6667 0.3333 0.6425; neighbours 3 Al at 1.92 Å, 1 Mg at 1.92 Å
O ×3 at 0.6667 0.3333 0.5213; neighbours 4 Al at 1.80–2.03 Å
O ×9 at 0.8153 0.1847 0.3553; neighbours 3 Al at 1.90 Å, 1 Mg at 1.93 Å
O ×9 at 0.6303 0.8152 0.6447; neighbours 3 Al at 1.90 Å, 1 Mg at 1.93 Å
O ×3 at 0.3333 0.6667 0.6072; neighbours 3 Al at 1.92 Å, 1 Mg at 1.96 Å
O ×3 at 0.6667 0.3333 0.3925; neighbours 3 Al at 1.91 Å, 1 Mg at 1.93 Å
O ×9 at 0.4810 0.5190 0.4383; neighbours 3 Al at 1.90 Å, 1 Mg at 1.94 Å
O ×9 at 0.6314 0.8157 0.3947; neighbours 3 Al at 1.90–1.92 Å, 1 Mg at 1.93 Å
O ×3 at 0.3333 0.6667 0.3575; neighbours 3 Al at 1.91 Å, 1 Mg at 1.94 Å
O ×3 at 0.3333 0.6667 0.4760; neighbours 3 Al at 1.90 Å, 1 Mg at 1.98 Å
O ×9 at 0.3261 0.1630 0.4772; neighbours 3 Al at 1.81–1.95 Å, 1 Mg at 2.08 Å
O ×3 at 0.0000 0.0000 0.4418; neighbours 3 Al at 1.90 Å, 1 Mg at 1.97 Å
Volume 65.3 Å³ per formula unit, formation energy -3.421 eV/atom